# Crystal structures (computed, from a machine-learned potential, ±3 kJ/mol per atom)

### Sr2SmNbO6
Space group P2_1/c (No. 14), 20 atoms in the conventional cell
Cell: a = 5.812 Å, b = 5.938 Å, c = 10.093 Å, β = 124.91 °
Sr ×4 at 0.7405 0.9574 0.7511
Sm ×2 at 0.0000 0.5000 0.0000
Nb ×2 at 0.5000 0.5000 0.5000
O ×4 at 0.3645 0.2255 0.5513
O ×4 at 0.8206 0.9685 0.2310
O ×4 at 0.7303 0.3098 0.4555
Volume 142.8 Å³ per formula unit, formation energy -3250 kJ/mol

---

### SrSm2Nb2O9
Space group Cmc2_1 (No. 36), 56 atoms in the conventional cell
Cell: a = 24.376 Å, b = 5.521 Å, c = 5.600 Å
Sr ×4 at 0.0000 0.7450 0.0632
Sm ×8 at 0.2971 0.7752 0.4896
Nb ×8 at 0.0851 0.7504 0.5758
O ×4 at 0.0000 0.8136 0.6161
O ×8 at 0.1562 0.6464 0.6044
O ×8 at 0.2413 0.9962 0.2498
O ×8 at 0.0655 0.5305 0.3298
O ×8 at 0.4067 0.5423 0.3959
Volume 188.4 Å³ per formula unit, formation energy -4519 kJ/mol

---

### Sr2SmNbO6
Space group Fm-3m (No. 225), 40 atoms in the conventional cell
Cell: a = 8.410 Å
Sr ×8 at 0.7500 0.2500 0.7500
Sm ×4 at 0.5000 0.0000 0.0000
Nb ×4 at 0.5000 0.0000 0.5000
O ×24 at 0.2342 0.0000 0.0000
Volume 148.7 Å³ per formula unit, formation energy -3154 kJ/mol